## Crystal structure (computed, ±0.03 eV/atom)

NiP2N2O8
Space group P2_1/c (No. 14), 52 atoms in the conventional cell
Cell: a = 5.150 Å, b = 12.817 Å, c = 11.167 Å, β = 110.34 °
Ni ×4 at 0.8253 0.7634 0.6092
P ×4 at 0.3381 0.8959 0.6115
P ×4 at 0.9312 0.6356 0.8758
N ×4 at 0.2001 0.5796 0.9645
N ×4 at 0.3359 0.0282 0.6852
O ×4 at 0.1728 0.8353 0.6748
O ×4 at 0.6436 0.8788 0.6610
O ×4 at 0.7664 0.7009 0.9354
O ×4 at 0.9523 0.6737 0.7537
O ×4 at 0.9840 0.0980 0.0721
O ×4 at 0.5359 0.6882 0.5481
O ×4 at 0.1464 0.5268 0.4066
O ×4 at 0.4738 0.5495 0.7214
Volume 172.8 Å³ per formula unit, formation energy -0.734 eV/atom